Crystal structure (calculated, ±0.05 eV/atom)

### MgZn3
Space group P6_3/mmc (No. 194), 8 atoms in the conventional cell
Cell: a = 5.749 Å, c = 4.469 Å
Mg ×2 at 0.6667 0.3333 0.7500; neighbours 12 Zn at 2.81–2.87 Å
Zn ×6 at 0.6751 0.8375 0.7500; neighbours 8 Zn at 2.76–2.95 Å, 4 Mg at 2.81–2.87 Å
Volume 64.0 Å³ per formula unit, formation energy -0.040 eV/atom